Bond lengths by coordination number (calculated, machine-learned potential)

| bond | neighbours | average length, median (Å) | average length, middle 80% (Å) | crystals | example |
| --- | --- | --- | --- | --- | --- |
| Cr–Te | 4 | 2.69 | 2.68–2.72 | 4 | Cr3CdTe4 |
| Mn–Te | 4 | 2.74 | 2.68–2.76 | 29 | MnZnCdTe3 |
| Cu–Te | 4 | 2.58 | 2.55–2.60 | 45 | CuGa5Te8 |
| Zn–Te | 4 | 2.65 | 2.63–2.66 | 25 | ZnHg4Te5 |

* * *

{"bond": "Sc–N", "neighbours": "3", "average length, median (Å)": "2.06", "average length, middle 80% (Å)": "2.05–2.17", "crystals": "5", "example": "Sc39N34"}
{"bond": "Ti–N", "neighbours": "3", "average length, median (Å)": "1.90", "average length, middle 80% (Å)": "1.88–2.07", "crystals": "5", "example": "Pb3TiN3"}
{"bond": "V–N", "neighbours": "3", "average length, median (Å)": "1.80", "average length, middle 80% (Å)": "1.77–1.82", "crystals": "7", "example": "Mn3VN3"}
{"bond": "Cr–N", "neighbours": "3", "average length, median (Å)": "1.82", "average length, middle 80% (Å)": "1.73–1.98", "crystals": "29", "example": "Ba3CrN3"}
{"bond": "Mn–N", "neighbours": "3", "average length, median (Å)": "1.78", "average length, middle 80% (Å)": "1.70–2.04", "crystals": "43", "example": "AgMnN"}
{"bond": "Fe–N", "neighbours": "3", "average length, median (Å)": "1.84", "average length, middle 80% (Å)": "1.75–2.01", "crystals": "36", "example": "Ba3FeN3"}
{"bond": "Co–N", "neighbours": "3", "average length, median (Å)": "1.84", "average length, middle 80% (Å)": "1.63–1.99", "crystals": "24", "example": "CoN5Cl3"}
{"bond": "Ni–N", "neighbours": "3", "average length, median (Å)": "1.88", "average length, middle 80% (Å)": "1.81–1.95", "crystals": "23", "example": "Sr8Ni3N8"}
{"bond": "Cu–N", "neighbours": "3", "average length, median (Å)": "1.95", "average length, middle 80% (Å)": "1.88–2.06", "crystals": "15", "example": "Mg2CuN2"}
{"bond": "Zn–N", "neighbours": "3", "average length, median (Å)": "2.00", "average length, middle 80% (Å)": "1.96–2.05", "crystals": "49", "example": "Zn3Ga2N4"}

* * *

bond  neighbours  average length, median (Å)  average length, middle 80% (Å)  crystals  example
Sc–N  4           2.11                        2.09–2.14                       12        Ca3Sc3N5
Ti–N  4           1.95                        1.93–2.05                       23        Mg4TiN4
V–N   4           1.83                        1.81–1.95                       43        K7VN4
Cr–N  4           1.84                        1.75–1.97                       66        KCrN2
Mn–N  4           2.01                        1.79–2.13                       82        MnU2N3
Fe–N  4           1.98                        1.92–2.13                       47        GaFe2N3
Co–N  4           1.93                        1.84–2.05                       63        Co9Mn2N8
Ni–N  4           1.94                        1.88–2.07                       51        NiN
Cu–N  4           2.02                        1.95–2.11                       60        Cu2TiN3
Zn–N  4           2.05                        1.96–2.16                       130       ZnCuC8N5

* * *

- Cr(II)–N: neighbours 3, average length, median 1.95 Å, average length, middle 80% 1.89–1.98 Å, crystals 6, example Cr3N2
- Cu(II)–N: neighbours 3, average length, median 1.96 Å, average length, middle 80% 1.89–1.97 Å, crystals 6, example Ca2CuN2
- Zn(II)–N: neighbours 3, average length, median 2.01 Å, average length, middle 80% 1.98–2.04 Å, crystals 12, example AgZnN

* * *

bond      neighbours  average length, median (Å)  average length, middle 80% (Å)  crystals  example
Mn(II)–N  4           2.05                        1.97–2.22                       7         CaMn2N2
Ni(II)–N  4           1.94                        1.90–2.10                       5         Zn5NiN4
Cu(II)–N  4           2.05                        2.02–2.11                       5         LiCuN
Zn(II)–N  4           2.11                        2.05–2.17                       17        AgZn4N3

* * *

| bond | neighbours | average length, median (Å) | average length, middle 80% (Å) | crystals | example |
| --- | --- | --- | --- | --- | --- |
| V(V)–N | 4 | 1.82 | 1.80–1.87 | 20 | BaV2N4 |
| Cr(V)–N | 4 | 1.78 | 1.76–1.81 | 13 | Sr2CrN3 |
| Mn(V)–N | 4 | 1.77 | 1.74–1.86 | 8 | KMnN2 |